## Crystal structures (computed, ±0.03 eV per atom)

### NiBPO6
Space group P3_121 (No. 152), 54 atoms in the conventional cell
Cell: a = 7.224 Å, c = 12.586 Å
Ni ×3 at 0.0000 0.8467 0.6667; neighbours 6 O at 1.90–2.10 Å
Ni ×3 at 0.0000 0.7678 0.1667; neighbours 6 O at 1.91–2.11 Å
B ×6 at 0.4219 0.7332 0.4539; neighbours 4 O at 1.45–1.47 Å
P ×6 at 0.3175 0.2623 0.2420; neighbours 4 O at 1.52–1.54 Å
O ×6 at 0.2227 0.6987 0.1738; neighbours 1 B at 1.47 Å, 1 Ni at 1.91 Å
O ×6 at 0.5204 0.2598 0.2777; neighbours 1 B at 1.45 Å, 1 P at 1.54 Å
O ×6 at 0.1046 0.8994 0.5133; neighbours 1 P at 1.52 Å, 2 Ni at 2.04–2.11 Å
O ×6 at 0.9685 0.7902 0.3265; neighbours 1 P at 1.52 Å, 2 Ni at 2.04–2.10 Å
O ×6 at 0.7568 0.5908 0.6181; neighbours 1 B at 1.46 Å, 1 Ni at 1.90 Å
O ×6 at 0.8959 0.5111 0.4641; neighbours 1 B at 1.45 Å, 1 P at 1.54 Å
Volume 94.8 Å³ per formula unit, formation energy -15.69 eV per formula unit

### Ni8B3SbO15
Space group P-1 (No. 2), 54 atoms in the conventional cell
Cell: a = 6.138 Å, b = 8.048 Å, c = 11.031 Å, α = 104.50 °, β = 94.17 °, γ = 102.25 °
Ni ×2 at 0.5506 0.3285 0.7107; neighbours 6 O at 1.94–2.11 Å
Ni ×2 at 0.8826 0.6670 0.7141; neighbours 6 O at 1.95–2.12 Å
Ni ×2 at 0.2170 0.9991 0.7141; neighbours 6 O at 1.95–2.12 Å
Ni ×2 at 0.1673 0.1643 0.4967; neighbours 6 O at 2.03–2.18 Å
Ni ×1 at 0.5000 0.5000 0.5000; neighbours 6 O at 2.03–2.15 Å
Ni ×1 at 0.5000 0.0000 0.5000; neighbours 6 O at 2.04–2.15 Å
Ni ×2 at 0.8340 0.3332 0.4996; neighbours 6 O at 2.03–2.17 Å
Ni ×1 at 0.5000 0.0000 0.0000; neighbours 6 O at 2.02–2.12 Å
Ni ×2 at 0.8335 0.3263 0.9984; neighbours 6 O at 2.00–2.13 Å
Ni ×1 at 0.0000 0.0000 0.0000; neighbours 6 O at 2.06–2.08 Å
B ×2 at 0.2731 0.9808 0.2357; neighbours 3 O at 1.37–1.42 Å
B ×2 at 0.6059 0.3196 0.2417; neighbours 3 O at 1.34–1.46 Å
B ×2 at 0.9382 0.6510 0.2419; neighbours 3 O at 1.34–1.47 Å
Sb ×2 at 0.6742 0.6740 0.0004; neighbours 6 O at 1.92–2.03 Å
O ×2 at 0.5635 0.0715 0.7026; neighbours 1 B at 1.37 Å, 3 Ni at 2.07–2.15 Å
O ×2 at 0.8958 0.4025 0.7042; neighbours 1 B at 1.34 Å, 3 Ni at 2.09–2.17 Å
O ×2 at 0.2302 0.7364 0.7050; neighbours 1 B at 1.34 Å, 3 Ni at 2.10–2.17 Å
O ×2 at 0.2433 0.9296 0.1017; neighbours 1 B at 1.42 Å, 3 Ni at 2.01–2.06 Å
O ×2 at 0.5725 0.2699 0.1034; neighbours 1 B at 1.46 Å, 1 Sb at 2.03 Å, 2 Ni at 2.08–2.12 Å
O ×2 at 0.9026 0.5968 0.1028; neighbours 1 B at 1.47 Å, 1 Sb at 2.03 Å, 2 Ni at 2.11–2.13 Å
O ×2 at 0.1367 0.0796 0.2956; neighbours 1 B at 1.37 Å, 3 Ni at 2.10–2.13 Å
O ×2 at 0.4688 0.4168 0.2976; neighbours 1 B at 1.35 Å, 3 Ni at 2.10–2.15 Å
O ×2 at 0.7991 0.7461 0.2974; neighbours 1 B at 1.34 Å, 3 Ni at 2.09–2.18 Å
O ×2 at 0.5077 0.2610 0.5276; neighbours 5 Ni at 1.94–2.04 Å
O ×2 at 0.8407 0.5951 0.5300; neighbours 5 Ni at 1.95–2.04 Å
O ×2 at 0.1727 0.9272 0.5301; neighbours 5 Ni at 1.95–2.05 Å
O ×2 at 0.5849 0.4123 0.9096; neighbours 2 Sb at 2.03 Å, 2 Ni at 2.08–2.11 Å
O ×2 at 0.9172 0.7324 0.9060; neighbours 1 Sb at 1.93 Å, 3 Ni at 2.00–2.08 Å
O ×2 at 0.2657 0.0817 0.9061; neighbours 1 Sb at 1.92 Å, 3 Ni at 2.02–2.07 Å
Volume 255.5 Å³ per formula unit, formation energy -46.54 eV per formula unit

### Ni11TaB4O20
Space group C2/c (No. 15), 144 atoms in the conventional cell
Cell: a = 10.400 Å, b = 6.110 Å, c = 21.515 Å, β = 101.54 °
Ta ×4 at 0.0000 0.7205 0.7500; neighbours 6 O at 1.90–2.15 Å
Ni ×8 at 0.1105 0.6900 0.6086; neighbours 6 O at 1.99–2.10 Å
Ni ×4 at 0.5000 0.5000 0.5000; neighbours 6 O at 2.05–2.10 Å
Ni ×4 at 0.5000 0.6936 0.7500; neighbours 6 O at 2.05–2.10 Å
Ni ×8 at 0.7509 0.4358 0.7499; neighbours 6 O at 2.03–2.12 Å
Ni ×8 at 0.8772 0.3687 0.9982; neighbours 6 O at 2.00–2.13 Å
Ni ×4 at 0.2500 0.7500 0.5000; neighbours 6 O at 1.90–2.12 Å
Ni ×8 at 0.6433 0.4448 0.8935; neighbours 6 O at 1.97–2.10 Å
B ×8 at 0.8700 0.4458 0.6291; neighbours 3 O at 1.36–1.42 Å
B ×8 at 0.8828 0.1886 0.8682; neighbours 3 O at 1.37–1.40 Å
O ×8 at 0.8549 0.1899 0.8017; neighbours 1 B at 1.40 Å, 3 Ni at 2.05–2.09 Å
O ×8 at 0.0793 0.6868 0.5140; neighbours 5 Ni at 1.90–2.09 Å
O ×8 at 0.8407 0.3597 0.9003; neighbours 1 B at 1.37 Å, 3 Ni at 2.07–2.10 Å
O ×8 at 0.0891 0.6170 0.9030; neighbours 1 B at 1.37 Å, 3 Ni at 2.09–2.10 Å
O ×8 at 0.8010 0.2724 0.6004; neighbours 1 B at 1.36 Å, 3 Ni at 2.08–2.12 Å
O ×8 at 0.6021 0.4384 0.8000; neighbours 1 Ta at 1.90 Å, 3 Ni at 1.97–2.06 Å
O ×8 at 0.1406 0.6822 0.7031; neighbours 1 Ta at 1.95 Å, 3 Ni at 1.99–2.07 Å
O ×8 at 0.5490 0.4831 0.0996; neighbours 1 B at 1.37 Å, 3 Ni at 2.08–2.10 Å
O ×8 at 0.6881 0.4547 0.9871; neighbours 5 Ni at 1.92–2.13 Å
O ×8 at 0.9012 0.4517 0.6964; neighbours 1 B at 1.42 Å, 2 Ni at 2.10–2.12 Å, 1 Ta at 2.15 Å
Volume 334.9 Å³ per formula unit, formation energy -66.65 eV per formula unit

### Ni5TiB2O10
Space group Pmc2_1 (No. 26), 36 atoms in the conventional cell
Cell: a = 2.984 Å, b = 9.183 Å, c = 12.191 Å
Ti ×2 at 0.0000 0.0083 0.6132; neighbours 6 O at 1.93–2.03 Å
Ni ×2 at 0.5000 0.2607 0.2191; neighbours 6 O at 1.87–2.20 Å
Ni ×2 at 0.5000 0.2596 0.7847; neighbours 6 O at 1.96–2.11 Å
Ni ×2 at 0.5000 0.2567 0.4966; neighbours 6 O at 1.91–2.17 Å
Ni ×2 at 0.0000 0.7387 0.4970; neighbours 6 O at 1.97–2.18 Å
Ni ×2 at 0.0000 0.4865 0.3855; neighbours 6 O at 1.97–2.10 Å
B ×2 at 0.0000 0.5277 0.1399; neighbours 3 O at 1.37–1.39 Å
B ×2 at 0.0000 0.9823 0.8597; neighbours 3 O at 1.35–1.40 Å
O ×2 at 0.0000 0.3946 0.5434; neighbours 1 B at 1.38 Å, 3 Ni at 2.04–2.10 Å
O ×2 at 0.0000 0.0929 0.4593; neighbours 1 B at 1.40 Å, 1 Ti at 2.03 Å, 2 Ni at 2.17 Å
O ×2 at 0.5000 0.6369 0.4249; neighbours 5 Ni at 1.96–2.09 Å
O ×2 at 0.5000 0.8741 0.5774; neighbours 2 Ti at 1.98 Å, 3 Ni at 2.13–2.18 Å
O ×2 at 0.0000 0.6010 0.2377; neighbours 1 B at 1.37 Å, 3 Ni at 2.05–2.09 Å
O ×2 at 0.0000 0.9070 0.7606; neighbours 1 B at 1.39 Å, 1 Ti at 2.02 Å, 2 Ni at 2.20 Å
O ×2 at 0.5000 0.3517 0.3568; neighbours 4 Ni at 1.87–1.97 Å
O ×2 at 0.5000 0.1347 0.6456; neighbours 2 Ti at 1.93 Å, 2 Ni at 2.05–2.13 Å
O ×2 at 0.0000 0.3760 0.1401; neighbours 1 B at 1.39 Å, 3 Ni at 2.04–2.07 Å
O ×2 at 0.0000 0.1298 0.8584; neighbours 1 B at 1.35 Å, 3 Ni at 2.08–2.11 Å
Volume 167.1 Å³ per formula unit, formation energy -35.82 eV per formula unit

### Ni5VB2O10
Space group Pmc2_1 (No. 26), 36 atoms in the conventional cell
Cell: a = 2.951 Å, b = 9.112 Å, c = 12.204 Å
V ×2 at 0.5000 0.0082 0.6131; neighbours 6 O at 1.92–2.06 Å
Ni ×2 at 0.0000 0.2541 0.4983; neighbours 6 O at 1.97–2.10 Å
Ni ×2 at 0.0000 0.2561 0.2201; neighbours 6 O at 1.92–2.13 Å
Ni ×2 at 0.0000 0.2536 0.7824; neighbours 6 O at 1.99–2.09 Å
Ni ×2 at 0.5000 0.7440 0.4989; neighbours 6 O at 2.02–2.09 Å
Ni ×2 at 0.5000 0.4904 0.3861; neighbours 6 O at 1.93–2.09 Å
B ×2 at 0.5000 0.5266 0.1396; neighbours 3 O at 1.37 Å
B ×2 at 0.5000 0.9780 0.8605; neighbours 3 O at 1.37–1.39 Å
O ×2 at 0.5000 0.3748 0.1405; neighbours 1 B at 1.38 Å, 3 Ni at 2.04–2.07 Å
O ×2 at 0.5000 0.1279 0.8597; neighbours 1 B at 1.37 Å, 3 Ni at 2.06–2.09 Å
O ×2 at 0.5000 0.3973 0.5422; neighbours 1 B at 1.38 Å, 3 Ni at 2.04–2.09 Å
O ×2 at 0.5000 0.0986 0.4586; neighbours 1 B at 1.39 Å, 1 V at 2.06 Å, 2 Ni at 2.10 Å
O ×2 at 0.5000 0.6016 0.2370; neighbours 1 B at 1.37 Å, 3 Ni at 2.06–2.08 Å
O ×2 at 0.5000 0.9023 0.7623; neighbours 1 B at 1.38 Å, 1 V at 2.06 Å, 2 Ni at 2.13 Å
O ×2 at 0.0000 0.6328 0.4218; neighbours 5 Ni at 1.99–2.02 Å
O ×2 at 0.0000 0.8674 0.5784; neighbours 2 V at 2.00 Å, 3 Ni at 2.06–2.09 Å
O ×2 at 0.0000 0.3597 0.3573; neighbours 4 Ni at 1.92–1.97 Å
O ×2 at 0.0000 0.1377 0.6433; neighbours 2 V at 1.92 Å, 2 Ni at 2.00–2.06 Å
Volume 164.1 Å³ per formula unit, formation energy -33.67 eV per formula unit

### ZnNi3B4O10
Space group P1 (No. 1), 18 atoms in the conventional cell
Cell: a = 3.089 Å, b = 6.143 Å, c = 9.099 Å, α = 104.21 °, β = 90.15 °, γ = 91.99 °
Zn ×1 at 0.2668 0.7878 0.6444; neighbours 6 O at 1.95–2.27 Å
Ni ×1 at 0.7596 0.6223 0.8966; neighbours 6 O at 2.02–2.10 Å
Ni ×1 at 0.2394 0.3794 0.1030; neighbours 6 O at 2.04–2.09 Å
Ni ×1 at 0.7258 0.2049 0.3484; neighbours 6 O at 2.00–2.18 Å
B ×1 at 0.3046 0.3179 0.6416; neighbours 3 O at 1.34–1.41 Å
B ×1 at 0.6981 0.6805 0.3572; neighbours 3 O at 1.33–1.40 Å
B ×1 at 0.6675 0.1221 0.8341; neighbours 3 O at 1.34–1.42 Å
B ×1 at 0.3315 0.8782 0.1676; neighbours 3 O at 1.36–1.42 Å
O ×1 at 0.2605 0.5236 0.7417; neighbours 1 B at 1.38 Å, 1 Zn at 2.03 Å, 2 Ni at 2.06–2.10 Å
O ×1 at 0.7431 0.4753 0.2590; neighbours 1 B at 1.37 Å, 3 Ni at 2.02–2.09 Å
O ×1 at 0.2289 0.2765 0.4922; neighbours 1 B at 1.34 Å, 2 Ni at 2.00 Å
O ×1 at 0.7708 0.7247 0.5064; neighbours 1 B at 1.33 Å, 2 Zn at 1.95–1.99 Å
O ×1 at 0.4481 0.1413 0.7008; neighbours 2 B at 1.41 Å, 1 Zn at 2.16 Å
O ×1 at 0.5548 0.8577 0.2993; neighbours 2 B at 1.40 Å, 1 Ni at 2.12 Å
O ×1 at 0.7824 0.9105 0.8264; neighbours 1 B at 1.34 Å, 1 Ni at 2.02 Å, 2 Zn at 2.24–2.27 Å
O ×1 at 0.2230 0.0939 0.1801; neighbours 1 B at 1.36 Å, 3 Ni at 2.04–2.18 Å
O ×1 at 0.7400 0.3100 0.9494; neighbours 1 B at 1.37 Å, 3 Ni at 2.04–2.09 Å
O ×1 at 0.2552 0.6936 0.0520; neighbours 1 B at 1.36 Å, 3 Ni at 2.04–2.09 Å
Volume 167.3 Å³ per formula unit, formation energy -38.50 eV per formula unit